Relaxed crystal structures (calculated, ±0.07 eV/atom)

CH4N2S
Space group Cc (No. 9), 32 atoms in the conventional cell
Cell: a = 4.872 Å, b = 8.628 Å, c = 7.924 Å, β = 97.27 °
H ×4 at 0.2490 0.1482 0.2933; neighbours 1 N at 1.01 Å
H ×4 at 0.3516 0.7699 0.2963; neighbours 1 N at 1.01 Å
H ×4 at 0.5309 0.1867 0.4462; neighbours 1 N at 1.01 Å
H ×4 at 0.3159 0.9199 0.4402; neighbours 1 N at 1.01 Å
C ×4 at 0.7024 0.8312 0.4486; neighbours 2 N at 1.33 Å, 1 S at 1.71 Å
S ×4 at 0.8512 0.9558 0.6006; neighbours 1 C at 1.71 Å
N ×4 at 0.3454 0.2186 0.3847; neighbours 2 H at 1.01 Å, 1 C at 1.33 Å
N ×4 at 0.4378 0.8465 0.3845; neighbours 2 H at 1.01 Å, 1 C at 1.33 Å
Volume 82.6 Å³ per formula unit, formation energy -0.180 eV/atom

---

Na4Sc2Ti2Si3S3O24
Space group P1 (No. 1), 114 atoms in the conventional cell
Cell: a = 8.748 Å, b = 8.768 Å, c = 22.232 Å, α = 90.26 °, β = 90.13 °, γ = 119.86 °
Na: neighbours 5 to 8 O at 2.23–3.02 Å
Sc: neighbours 6 O at 1.91–2.28 Å
Ti: neighbours 6 O at 1.75–2.40 Å
Si: neighbours 4 O at 1.57–1.72 Å
S: neighbours 4 O at 1.44–1.49 Å
O: neighbours 0 to 1 Si at 1.57–1.72 Å, 0 to 1 Sc at 1.91–2.28 Å, 0 to 3 Na at 2.23–3.02 Å, 0 to 1 S at 1.44–1.49 Å, 0 to 1 Ti at 1.75–2.40 Å
Volume 492.9 Å³ per formula unit, formation energy -2.655 eV/atom

---

UMoB4
Space group Pbam (No. 55), 24 atoms in the conventional cell
Cell: a = 5.949 Å, b = 11.517 Å, c = 3.641 Å
U ×4 at 0.6269 0.6505 0.5000; neighbours 14 B at 2.66–2.80 Å, 4 Mo at 3.00–3.10 Å, 5 U at 3.64–3.78 Å
B ×4 at 0.9750 0.6932 0.0000; neighbours 3 B at 1.76–1.88 Å, 2 Mo at 2.38 Å, 4 U at 2.72–2.80 Å
B ×4 at 0.7904 0.8124 0.0000; neighbours 3 B at 1.76–1.88 Å, 2 Mo at 2.34 Å, 4 U at 2.74–2.78 Å
B ×4 at 0.8673 0.9680 0.0000; neighbours 3 B at 1.74–1.85 Å, 2 Mo at 2.38 Å, 4 U at 2.75–2.78 Å
B ×4 at 0.8852 0.5472 0.0000; neighbours 3 B at 1.75–1.76 Å, 4 Mo at 2.40 Å, 2 U at 2.66 Å
Mo ×4 at 0.6347 0.9109 0.5000; neighbours 10 B at 2.34–2.41 Å, 3 Mo at 2.60–3.64 Å, 4 U at 3.00–3.10 Å
Volume 62.4 Å³ per formula unit, formation energy -0.609 eV/atom